Crystal structures of CaSmMnSnO6 (calculated, machine-learned potential, ±7 meV/atom)

1) P1, 120.8 Å³ per formula unit, energy above the lowest 23 meV/atom; a = 5.428 Å, b = 5.451 Å, c = 5.542 Å, α = 62.2 °, β = 60.7 °, γ = 90.0 °
   Ca: 8 O at 2.28–3.14 Å
   Sm: 10 O at 2.24–3.21 Å
   Mn: 6 O at 1.91–2.26 Å
   Sn: 6 O at 2.01–2.07 Å
   O: 1 Sn at 2.01–2.07 Å, 1 Mn at 1.91–2.26 Å, 1 to 2 Ca at 2.28–3.14 Å, 1 to 2 Sm at 2.24–3.21 Å
2) P1, 129.1 Å³ per formula unit, energy above the lowest 72 meV/atom; a = 5.367 Å, b = 5.458 Å, c = 5.849 Å, α = 62.2 °, β = 64.8 °, γ = 62.1 °
   Ca: 6 O at 2.23–2.52 Å
   Sm: 6 O at 2.23–2.53 Å
   Mn: 6 O at 1.94–2.28 Å
   Sn: 6 O at 2.00–2.17 Å
   O: 1 Mn at 1.94–2.28 Å, 1 Sn at 2.00–2.17 Å, 1 Sm at 2.23–2.53 Å, 1 Ca at 2.23–2.52 Å
3) Pc, 119.3 Å³ per formula unit, energy above the lowest 0 meV/atom; a = 5.454 Å, b = 5.748 Å, c = 9.329 Å, β = 125.3 °
   Ca: 8 O at 2.33–2.72 Å
   Sm: 9 O at 2.30–3.26 Å
   Mn: 6 O at 1.91–2.16 Å
   Sn: 6 O at 2.00–2.12 Å
   O: 1 Mn at 1.91–2.16 Å, 1 Sn at 2.00–2.12 Å, 1 to 2 Sm at 2.30–3.26 Å, 1 to 2 Ca at 2.33–2.72 Å

---

Crystal structures of CaSn2O4 (±5 kJ/mol)

A) Cm, 107.3 Å³ per formula unit, energy above the lowest 24.3 kJ/mol
   Ca: 4 to 6 O at 2.25–2.60 Å
   Sn: 3 to 6 O at 2.02–2.85 Å
   O: 2 to 3 Sn at 2.02–2.85 Å, 0 to 2 Ca at 2.25–2.60 Å
B) Cm, 106.7 Å³ per formula unit, energy above the lowest 16.9 kJ/mol
   Ca: 4 to 6 O at 2.27–2.52 Å
   Sn: 3 to 6 O at 2.02–2.94 Å
   O: 2 to 4 Sn at 2.02–2.94 Å, 0 to 2 Ca at 2.27–2.52 Å
C) Imma, 105.6 Å³ per formula unit, energy above the lowest 0.0 kJ/mol
   Ca: 6 O at 2.31–2.42 Å
   Sn: 4 to 6 O at 2.06–2.63 Å
   O: 2 to 3 Sn at 2.06–2.63 Å, 1 to 2 Ca at 2.31–2.42 Å
D) Cmc2_1, 95.5 Å³ per formula unit, energy above the lowest 78.6 kJ/mol
   Ca: 7 O at 2.37–2.61 Å
   Sn: 6 O at 2.03–2.79 Å
   O: 2 to 4 Sn at 2.03–2.79 Å, 1 to 2 Ca at 2.37–2.61 Å

---

Crystal structures of CaSn2S5 (±1.2 kcal/mol)

A) P-1, 189.8 Å³ per formula unit, relative energy 2.3 kcal/mol; a = 6.830 Å, b = 7.093 Å, c = 8.921 Å, α = 105.3 °, β = 102.5 °, γ = 106.3 °
   Ca: 8 S at 2.82–3.51 Å
   Sn: 4 to 6 S at 2.37–2.64 Å
   S: 2 Sn at 2.37–2.64 Å, 1 to 2 Ca at 2.82–3.51 Å

B) Pmmn, 211.7 Å³ per formula unit, relative energy 4.8 kcal/mol; a = 3.792 Å, b = 17.334 Å, c = 6.440 Å
   Ca: 6 S at 2.81–2.89 Å
   Sn: 4 S at 2.31–2.47 Å
   S: 1 to 2 Sn at 2.31–2.47 Å, 0 to 2 Ca at 2.81–2.89 Å

C) Pbam, 182.4 Å³ per formula unit, relative energy 0.0 kcal/mol; a = 9.330 Å, b = 10.613 Å, c = 7.370 Å
   Ca: 8 S at 2.86–3.14 Å
   Sn: 5 to 6 S at 2.43–2.57 Å
   S: 2 to 3 Sn at 2.43–2.57 Å, 0 to 2 Ca at 2.86–3.14 Å